## Crystal structures (computed, ±0.07 eV per atom)

YPu3
Space group P6_3/mmc (No. 194), 8 atoms in the conventional cell
Cell: a = 6.894 Å, c = 5.551 Å
Y ×2; neighbours 12 Pu at 3.44 Å
Pu ×6; neighbours 8 Pu at 3.38–3.52 Å, 4 Y at 3.44 Å
Volume 114.2 Å³ per formula unit, formation energy 0.28 eV per formula unit

LaI3
Space group Cmcm (No. 63), 16 atoms in the conventional cell
Cell: a = 4.406 Å, b = 13.910 Å, c = 9.951 Å
La ×4; neighbours 8 I at 3.18–3.41 Å
I ×8; neighbours 3 La at 3.28–3.41 Å
I ×4; neighbours 2 La at 3.18 Å
Volume 152.5 Å³ per formula unit, formation energy -6.98 eV per formula unit

V2Re2O11
Space group P2_1 (No. 4), 30 atoms in the conventional cell
Cell: a = 6.876 Å, b = 7.715 Å, c = 8.958 Å, β = 112.54 °
V ×2; neighbours 6 O at 1.63–2.16 Å
V ×2; neighbours 6 O at 1.63–2.25 Å
Re ×2; neighbours 4 O at 1.69–1.75 Å
Re ×2; neighbours 5 O at 1.72–2.29 Å
O ×2; neighbours 2 V at 1.63–2.25 Å
O ×2; neighbours 1 Re at 1.74 Å, 1 V at 2.16 Å
O ×2; neighbours 2 V at 1.76–1.79 Å
O ×2; neighbours 1 Re at 1.72 Å, 1 V at 2.16 Å
O ×2; neighbours 1 Re at 1.69 Å
O ×2; neighbours 1 V at 1.63 Å, 1 Re at 2.29 Å
O ×2; neighbours 1 Re at 1.74 Å, 1 V at 2.11 Å
O ×2; neighbours 1 Re at 1.75 Å, 1 V at 2.01 Å
O ×2; neighbours 1 Re at 1.75 Å, 1 V at 2.01 Å
O ×2; neighbours 1 Re at 1.75 Å, 1 V at 2.05 Å
O ×2; neighbours 1 Re at 1.74 Å, 1 V at 2.05 Å
Volume 219.5 Å³ per formula unit, formation energy -27.74 eV per formula unit